Relaxed crystal structures (calculated, ±1.2 kcal/mol per atom)

### MnFeAs
Space group P4/nmm (No. 129), 6 atoms in the conventional cell
Cell: a = 3.693 Å, c = 6.265 Å
Mn ×2; neighbours 5 As at 2.52–2.65 Å, 4 Fe at 2.80 Å, 8 Mn at 3.32–3.69 Å
Fe ×2; neighbours 4 As at 2.47 Å, 4 Fe at 2.61 Å, 4 Mn at 2.80 Å
As ×2; neighbours 4 Fe at 2.47 Å, 5 Mn at 2.52–2.65 Å
Volume 42.7 Å³ per formula unit, formation energy -17 kcal/mol

### NaFeAs
Space group P-3m1 (No. 164), 12 atoms in the conventional cell
Cell: a = 3.957 Å, c = 19.001 Å
Na ×2; neighbours 3 As at 2.92 Å, 3 Fe at 3.62 Å, 9 Na at 3.96–3.98 Å
Na ×2; neighbours 3 As at 2.95 Å, 4 Fe at 3.44 Å, 9 Na at 3.96–3.98 Å
Fe ×1; neighbours 6 As at 2.49 Å, 6 Na at 3.62 Å
Fe ×1; neighbours 6 Fe at 2.44 Å, 6 As at 2.78 Å, 2 Na at 3.44 Å
Fe ×2; neighbours 4 As at 2.39–2.44 Å, 6 Fe at 2.44–2.86 Å, 3 Na at 3.44 Å
As ×2; neighbours 7 Fe at 2.39–2.78 Å, 3 Na at 2.95 Å
As ×2; neighbours 3 Fe at 2.49 Å, 3 Na at 2.92 Å
Volume 64.4 Å³ per formula unit, formation energy -8 kcal/mol

### Na3Fe2As3O12
Space group Ia-3d (No. 230), 160 atoms in the conventional cell
Cell: a = 12.172 Å
Na ×24; neighbours 8 O at 2.39–2.52 Å
Fe ×16; neighbours 6 O at 2.01 Å
As ×24; neighbours 4 O at 1.69 Å
O ×96; neighbours 1 As at 1.69 Å, 1 Fe at 2.01 Å, 2 Na at 2.39–2.52 Å
Volume 225.4 Å³ per formula unit, formation energy -839 kcal/mol

### NdFe4As12
Space group Im-3 (No. 204), 34 atoms in the conventional cell
Cell: a = 8.265 Å
Nd ×2; neighbours 12 As at 3.12 Å, 8 Fe at 3.58 Å
Fe ×8; neighbours 6 As at 2.35 Å, 2 Nd at 3.58 Å
As ×24; neighbours 2 Fe at 2.35 Å, 2 As at 2.55–2.57 Å, 1 Nd at 3.12 Å
Volume 282.3 Å³ per formula unit, formation energy -165 kcal/mol

### NdFeAsO
Space group P4/nmm (No. 129), 8 atoms in the conventional cell
Cell: a = 3.947 Å, c = 8.449 Å
Nd ×2; neighbours 4 O at 2.30 Å, 4 As at 3.27 Å, 4 Fe at 3.62 Å
Fe ×2; neighbours 4 As at 2.38 Å, 4 Fe at 2.79 Å, 4 Nd at 3.62 Å
As ×2; neighbours 4 Fe at 2.38 Å, 4 Nd at 3.27 Å
O ×2; neighbours 4 Nd at 2.30 Å
Volume 65.8 Å³ per formula unit, formation energy -181 kcal/mol

### Nd2FeAs2O
Space group P-3m1 (No. 164), 6 atoms in the conventional cell
Cell: a = 3.833 Å, c = 8.250 Å
Nd ×2; neighbours 3 O at 2.61 Å, 4 As at 2.83–3.71 Å, 3 Fe at 3.52 Å
Fe ×1; neighbours 6 As at 2.42 Å, 6 Nd at 3.52 Å
As ×2; neighbours 3 Fe at 2.42 Å, 4 Nd at 2.83–3.71 Å
O ×1; neighbours 6 Nd at 2.61 Å
Volume 105.0 Å³ per formula unit, formation energy -210 kcal/mol